## LiTiCl3 polymorphs (computed, ±7 meV/atom)

1) P1, 98.7 Å³ per formula unit, energy above the lowest 0 meV/atom
   Li: 4 to 6 Cl at 2.23–2.85 Å
   Ti: 6 Cl at 2.39–2.71 Å, 0 to 2 Ti at 2.84 Å
   Cl: 1 to 2 Li at 2.23–2.85 Å, 1 to 3 Ti at 2.39–2.71 Å

2) P4/mmm, 127.6 Å³ per formula unit, energy above the lowest 163 meV/atom
   Li: 4 Cl at 2.53 Å
   Ti: 6 Cl at 2.48–2.53 Å
   Cl: 0 to 2 Li at 2.53 Å, 2 Ti at 2.48–2.53 Å

* * *

## LiTiNF6 polymorphs (±6 kJ/mol)

A) Pbcn, 148.2 Å³ per formula unit, relative energy 10.1 kJ/mol; a = 8.231 Å, b = 17.740 Å, c = 8.121 Å
   Li: 4 F at 1.83–1.90 Å
   Ti: 5 F at 1.74–1.85 Å
   N: 1 F at 1.31 Å
   F: 0 to 1 Ti at 1.74–1.85 Å, 0 to 1 Li at 1.83–1.90 Å, 0 to 1 N at 1.31 Å

B) P-1, 131.3 Å³ per formula unit, relative energy 0.6 kJ/mol; a = 7.413 Å, b = 10.936 Å, c = 12.953 Å, α = 89.9 °, β = 90.0 °, γ = 90.0 °
   Li: 5 F at 1.92–1.95 Å
   Ti: 5 F at 1.79–1.83 Å
   N: 1 F at 1.32 Å
   F: 0 to 1 Ti at 1.79–1.83 Å, 0 to 1 Li at 1.92–1.95 Å, 0 to 1 N at 1.32 Å

C) P1, 130.4 Å³ per formula unit, relative energy 0.0 kJ/mol; a = 7.417 Å, b = 10.887 Å, c = 12.920 Å, α = 89.9 °, β = 90.0 °, γ = 90.0 °
   Li: 5 F at 1.93–1.95 Å
   Ti: 5 F at 1.79–1.83 Å
   N: 1 F at 1.32 Å
   F: 0 to 1 N at 1.32 Å, 0 to 1 Ti at 1.79–1.83 Å, 0 to 1 Li at 1.93–1.95 Å